Relaxed crystal structures (calculated, from a machine-learned potential, ±0.05 eV per atom)

### Na6Mg3H3B9P6O38
Space group P6_3 (No. 173), 130 atoms in the conventional cell
Cell: a = 11.646 Å, c = 12.009 Å
Na ×6 at 0.2921 0.0177 0.8218; neighbours 6 O at 2.32–2.51 Å
Na ×2 at 0.6667 0.3333 0.1712; neighbours 9 O at 2.33–2.98 Å
Na ×2 at 0.3333 0.6667 0.1591; neighbours 7 O at 2.32–2.68 Å
Na ×2 at 0.0000 0.0000 0.0830; neighbours 7 O at 2.70–2.86 Å
Mg ×6 at 0.4993 0.4953 0.0762; neighbours 6 O at 1.99–2.27 Å
B ×6 at 0.2953 0.0454 0.2256; neighbours 4 O at 1.42–1.51 Å
B ×6 at 0.4033 0.4951 0.8301; neighbours 3 O at 1.37 Å
B ×6 at 0.0403 0.7518 0.9266; neighbours 4 O at 1.42–1.50 Å
P ×6 at 0.8044 0.6209 0.0351; neighbours 4 O at 1.50–1.57 Å
P ×6 at 0.1870 0.8088 0.1130; neighbours 4 O at 1.51–1.56 Å
H ×6 at 0.3391 0.8331 0.9111; neighbours 1 O at 0.98 Å
O ×6 at 0.8372 0.7234 0.1316; neighbours 1 B at 1.46 Å, 1 P at 1.57 Å, 1 Na at 2.86 Å
O ×6 at 0.6676 0.5735 0.9895; neighbours 1 P at 1.50 Å, 1 Mg at 1.99 Å, 1 Na at 2.43 Å
O ×6 at 0.8987 0.7060 0.9396; neighbours 1 B at 1.47 Å, 1 P at 1.55 Å, 1 Na at 2.47 Å
O ×6 at 0.2028 0.9015 0.2111; neighbours 1 B at 1.48 Å, 1 P at 1.55 Å, 1 Na at 2.49 Å
O ×6 at 0.8315 0.5144 0.0746; neighbours 1 P at 1.50 Å, 1 Mg at 2.00 Å, 1 Na at 2.33 Å
O ×6 at 0.1056 0.6707 0.1606; neighbours 1 P at 1.51 Å, 1 Mg at 2.01 Å, 2 Na at 2.42–2.68 Å
O ×6 at 0.3196 0.8349 0.0681; neighbours 1 P at 1.52 Å, 1 Mg at 2.07 Å, 1 Na at 2.32 Å
O ×6 at 0.6334 0.5646 0.2277; neighbours 2 B at 1.37–1.51 Å, 1 Mg at 2.27 Å, 1 Na at 2.98 Å
O ×6 at 0.0887 0.8238 0.8260; neighbours 2 B at 1.42 Å, 1 Na at 2.32 Å
O ×6 at 0.3650 0.4264 0.9282; neighbours 2 B at 1.37–1.50 Å, 1 Mg at 2.23 Å
O ×6 at 0.3692 0.8514 0.8338; neighbours 1 H at 0.98 Å, 1 B at 1.38 Å, 2 Na at 2.51–2.78 Å
O ×6 at 0.1106 0.8391 0.0220; neighbours 1 B at 1.48 Å, 1 P at 1.56 Å, 1 Na at 2.85 Å
O ×2 at 0.3333 0.6667 0.3707; neighbours 1 Na at 2.54 Å
O ×2 at 0.0000 0.0000 0.3078; neighbours 1 Na at 2.70 Å
Volume 705.3 Å³ per formula unit, formation energy -160.72 eV per formula unit

### Ca2NbN3
Space group Cmce (No. 64), 48 atoms in the conventional cell
Cell: a = 5.761 Å, b = 11.063 Å, c = 11.614 Å
Ca ×8 at 0.5000 0.4649 0.1495; neighbours 7 N at 2.39–2.96 Å
Ca ×8 at 0.5000 0.1285 0.0788; neighbours 7 N at 2.41–2.98 Å
Nb ×8 at 0.5000 0.2467 0.3415; neighbours 4 N at 1.88–1.96 Å
N ×8 at 0.5000 0.1591 0.4807; neighbours 1 Nb at 1.88 Å, 5 Ca at 2.39–2.98 Å
N ×8 at 0.5000 0.4198 0.3627; neighbours 1 Nb at 1.93 Å, 5 Ca at 2.41–2.93 Å
N ×8 at 0.2500 0.1737 0.2500; neighbours 2 Nb at 1.96 Å, 4 Ca at 2.51–2.96 Å
Volume 92.5 Å³ per formula unit, formation energy -6.81 eV per formula unit

### SrC2N2S2
Space group C2/c (No. 15), 28 atoms in the conventional cell
Cell: a = 9.781 Å, b = 6.584 Å, c = 8.075 Å, β = 91.72 °
Sr ×4 at 0.0000 0.0961 0.7500; neighbours 4 N at 2.66–2.68 Å, 4 S at 3.09–3.14 Å
C ×8 at 0.1186 0.3629 0.3974; neighbours 1 N at 1.18 Å, 1 S at 1.64 Å
S ×8 at 0.7958 0.4441 0.6741; neighbours 1 C at 1.64 Å, 2 Sr at 3.09–3.14 Å
N ×8 at 0.0584 0.2215 0.4469; neighbours 1 C at 1.18 Å, 2 Sr at 2.66–2.68 Å
Volume 129.9 Å³ per formula unit, formation energy -3.84 eV per formula unit

### Li2CuF4
Space group C2/m (No. 12), 14 atoms in the conventional cell
Cell: a = 5.824 Å, b = 8.061 Å, c = 3.069 Å, β = 94.46 °
Li ×4 at 0.2500 0.2500 0.5000; neighbours 6 F at 2.02–2.20 Å
Cu ×2 at 0.0000 0.0000 0.0000; neighbours 6 F at 1.89–2.20 Å
F ×4 at 0.5000 0.2631 0.0000; neighbours 1 Cu at 1.91 Å, 4 Li at 2.03–2.20 Å
F ×4 at 0.2322 0.0000 0.4679; neighbours 2 Cu at 1.89–2.20 Å, 2 Li at 2.02 Å
Volume 71.8 Å³ per formula unit, formation energy -17.93 eV per formula unit

### V4Bi3
Space group C2/m (No. 12), 28 atoms in the conventional cell
Cell: a = 13.853 Å, b = 4.147 Å, c = 10.528 Å, β = 108.91 °
V ×4 at 0.0598 0.5000 0.6527; neighbours 6 V at 2.49–3.17 Å, 5 Bi at 2.90–3.03 Å
V ×4 at 0.2883 0.5000 0.8495; neighbours 6 Bi at 2.81–2.88 Å, 3 V at 2.85–3.82 Å
V ×4 at 0.3595 0.0000 0.5266; neighbours 7 V at 2.49–3.82 Å, 5 Bi at 2.83–2.89 Å
V ×2 at 0.5000 0.5000 0.0000; neighbours 6 Bi at 2.75–2.85 Å, 2 V at 2.85 Å
V ×2 at 0.0000 0.0000 0.5000; neighbours 8 V at 2.59–2.92 Å, 4 Bi at 2.74–2.86 Å
Bi ×4 at 0.2095 0.0000 0.6638; neighbours 8 V at 2.82–2.91 Å, 2 Bi at 3.68 Å
Bi ×4 at 0.1272 0.5000 0.9565; neighbours 6 V at 2.81–3.03 Å, 2 Bi at 3.59 Å
Bi ×4 at 0.4399 0.5000 0.7241; neighbours 7 V at 2.74–2.90 Å, 4 Bi at 3.59–3.68 Å
Volume 143.0 Å³ per formula unit, formation energy 1.18 eV per formula unit

### Pt5TlSi
Space group P4/mmm (No. 123), 7 atoms in the conventional cell
Cell: a = 3.952 Å, c = 7.099 Å
Tl ×1 at 0.5000 0.5000 0.0000; neighbours 12 Pt at 2.79–2.91 Å
Si ×1 at 0.0000 0.0000 0.5000; neighbours 8 Pt at 2.43 Å
Pt ×4 at 0.0000 0.5000 0.3005; neighbours 2 Si at 2.43 Å, 7 Pt at 2.79–2.91 Å, 2 Tl at 2.91 Å
Pt ×1 at 0.0000 0.0000 0.0000; neighbours 4 Tl at 2.79 Å, 8 Pt at 2.91 Å
Volume 110.9 Å³ per formula unit, formation energy -2.31 eV per formula unit

### Mg3Si4
Space group P1 (No. 1), 14 atoms in the conventional cell
Cell: a = 4.574 Å, b = 7.014 Å, c = 8.715 Å, α = 76.67 °, β = 81.55 °, γ = 86.15 °
Mg ×1 at 0.2197 0.3386 0.5148; neighbours 7 Si at 2.79–3.09 Å, 3 Mg at 3.04–3.32 Å
Mg ×1 at 0.6883 0.1542 0.7726; neighbours 4 Si at 2.62–2.73 Å, 5 Mg at 3.04–3.32 Å
Mg ×1 at 0.5121 0.7049 0.9715; neighbours 6 Si at 2.81–3.09 Å, 4 Mg at 3.20–3.32 Å
Mg ×1 at 0.9756 0.3395 0.9930; neighbours 6 Si at 2.61–2.96 Å, 3 Mg at 3.04–3.36 Å
Mg ×1 at 0.8148 0.8924 0.5210; neighbours 9 Si at 2.66–3.09 Å, 2 Mg at 3.14–3.25 Å
Mg ×1 at 0.9410 0.6275 0.2554; neighbours 6 Si at 2.68–3.00 Å, 5 Mg at 3.04–3.36 Å
Si ×1 at 0.2922 0.6617 0.6625; neighbours 4 Si at 2.39–2.51 Å, 4 Mg at 2.88–3.09 Å
Si ×1 at 0.7930 0.5276 0.7276; neighbours 2 Si at 2.47–2.51 Å, 5 Mg at 2.61–2.95 Å
Si ×1 at 0.8184 0.2461 0.3258; neighbours 2 Si at 2.41–2.50 Å, 5 Mg at 2.66–3.09 Å
Si ×1 at 0.3904 0.3352 0.1902; neighbours 2 Si at 2.38–2.41 Å, 5 Mg at 2.74–2.96 Å
Si ×1 at 0.2338 0.9756 0.7277; neighbours 2 Si at 2.39–2.43 Å, 6 Mg at 2.62–3.09 Å
Si ×1 at 0.1919 0.0243 0.2095; neighbours 4 Si at 2.38–2.50 Å, 3 Mg at 2.79–3.00 Å
Si ×1 at 0.4018 0.7425 0.3760; neighbours 2 Si at 2.40 Å, 5 Mg at 2.68–3.02 Å
Si ×1 at 0.9803 0.9297 0.9989; neighbours 2 Si at 2.43 Å, 5 Mg at 2.69–2.86 Å
Volume 134.5 Å³ per formula unit, formation energy 0.86 eV per formula unit

### Na2FeCPO7
Space group P1 (No. 1), 48 atoms in the conventional cell
Cell: a = 6.405 Å, b = 10.135 Å, c = 10.230 Å, α = 61.04 °, β = 85.58 °, γ = 85.70 °
Na ×1 at 0.2370 0.3403 0.5849; neighbours 7 O at 2.35–2.89 Å
Na ×1 at 0.2327 0.8466 0.0754; neighbours 7 O at 2.32–2.83 Å
Na ×1 at 0.9963 0.9952 0.7399; neighbours 7 O at 2.21–2.64 Å
Na ×1 at 0.4567 0.4971 0.2385; neighbours 7 O at 2.22–2.62 Å
Na ×1 at 0.0030 0.5104 0.7543; neighbours 7 O at 2.23–2.88 Å
Na ×1 at 0.0014 0.0083 0.2562; neighbours 7 O at 2.21–2.84 Å
Na ×1 at 0.7260 0.1608 0.9125; neighbours 7 O at 2.31–3.05 Å
Na ×1 at 0.7746 0.6513 0.4160; neighbours 7 O at 2.30–2.99 Å
Fe ×1 at 0.7332 0.7192 0.9385; neighbours 6 O at 1.94–2.10 Å
Fe ×1 at 0.7330 0.2184 0.4391; neighbours 6 O at 1.94–2.11 Å
Fe ×1 at 0.2841 0.7804 0.5626; neighbours 6 O at 1.93–2.09 Å
Fe ×1 at 0.2757 0.2805 0.0625; neighbours 6 O at 1.94–2.11 Å
P ×1 at 0.2434 0.6432 0.9311; neighbours 4 O at 1.52–1.54 Å
P ×1 at 0.2410 0.1449 0.4314; neighbours 4 O at 1.52–1.54 Å
P ×1 at 0.7627 0.8539 0.5711; neighbours 4 O at 1.53–1.54 Å
P ×1 at 0.7622 0.3545 0.0703; neighbours 4 O at 1.52–1.54 Å
C ×1 at 0.7453 0.3333 0.6018; neighbours 3 O at 1.25–1.30 Å
C ×1 at 0.7580 0.8277 0.1057; neighbours 3 O at 1.25–1.30 Å
C ×1 at 0.2392 0.1691 0.8974; neighbours 3 O at 1.25–1.30 Å
C ×1 at 0.2538 0.6726 0.3944; neighbours 3 O at 1.25–1.30 Å
O ×1 at 0.1813 0.1137 0.8209; neighbours 1 C at 1.25 Å, 3 Na at 2.21–2.72 Å
O ×1 at 0.2142 0.6194 0.3114; neighbours 1 C at 1.25 Å, 4 Na at 2.22–2.99 Å
O ×1 at 0.7343 0.9120 0.9628; neighbours 1 C at 1.30 Å, 1 Fe at 2.09 Å, 2 Na at 2.31–2.55 Å
O ×1 at 0.7024 0.4128 0.4618; neighbours 1 C at 1.30 Å, 1 Fe at 2.09 Å, 2 Na at 2.30–2.62 Å
O ×1 at 0.7203 0.1893 0.6587; neighbours 1 C at 1.30 Å, 1 Fe at 2.11 Å, 2 Na at 2.41–2.47 Å
O ×1 at 0.7168 0.6871 0.1575; neighbours 1 C at 1.30 Å, 1 Fe at 2.10 Å, 2 Na at 2.43–2.54 Å
O ×1 at 0.0479 0.7348 0.9423; neighbours 1 P at 1.53 Å, 1 Fe at 2.04 Å, 2 Na at 2.46–2.55 Å
O ×1 at 0.4264 0.7106 0.9643; neighbours 1 P at 1.54 Å, 1 Fe at 1.97 Å, 2 Na at 2.40–2.59 Å
O ×1 at 0.0405 0.2188 0.4642; neighbours 1 P at 1.54 Å, 1 Fe at 2.01 Å, 2 Na at 2.56–2.64 Å
O ×1 at 0.4204 0.2298 0.4440; neighbours 1 P at 1.53 Å, 1 Fe at 2.00 Å, 2 Na at 2.41–2.51 Å
O ×1 at 0.7424 0.8475 0.7237; neighbours 1 P at 1.53 Å, 1 Fe at 1.94 Å, 1 Na at 2.36 Å
O ×1 at 0.7349 0.3460 0.2236; neighbours 1 P at 1.52 Å, 1 Fe at 1.94 Å, 1 Na at 2.31 Å
O ×1 at 0.2495 0.9775 0.5517; neighbours 1 P at 1.54 Å, 1 Fe at 1.94 Å, 1 Na at 2.49 Å
O ×1 at 0.2369 0.4764 0.0522; neighbours 1 P at 1.54 Å, 1 Fe at 1.94 Å, 1 Na at 2.55 Å
O ×1 at 0.7757 0.5214 0.9501; neighbours 1 P at 1.54 Å, 1 Fe at 1.95 Å, 1 Na at 2.43 Å
O ×1 at 0.7691 0.0212 0.4502; neighbours 1 P at 1.54 Å, 1 Fe at 1.94 Å, 1 Na at 2.44 Å
O ×1 at 0.2637 0.6509 0.7782; neighbours 1 P at 1.52 Å, 1 Fe at 1.94 Å, 1 Na at 2.37 Å
O ×1 at 0.2452 0.1544 0.2780; neighbours 1 P at 1.52 Å, 1 Fe at 1.94 Å, 1 Na at 2.32 Å
O ×1 at 0.5866 0.7770 0.5450; neighbours 1 P at 1.53 Å, 1 Fe at 1.93 Å, 1 Na at 2.44 Å
O ×1 at 0.9641 0.7701 0.5551; neighbours 1 P at 1.53 Å, 1 Fe at 2.07 Å, 3 Na at 2.43–2.84 Å
O ×1 at 0.9577 0.2658 0.0553; neighbours 1 P at 1.53 Å, 1 Fe at 2.06 Å, 3 Na at 2.43–2.88 Å
O ×1 at 0.5788 0.2840 0.0420; neighbours 1 P at 1.53 Å, 1 Fe at 1.94 Å, 1 Na at 2.33 Å
O ×1 at 0.2652 0.3125 0.8432; neighbours 1 C at 1.30 Å, 1 Fe at 2.11 Å, 2 Na at 2.37–2.54 Å
O ×1 at 0.2730 0.8158 0.3452; neighbours 1 C at 1.30 Å, 1 Fe at 2.08 Å, 2 Na at 2.38–2.65 Å
O ×1 at 0.2758 0.5883 0.5372; neighbours 1 C at 1.30 Å, 1 Fe at 2.09 Å, 2 Na at 2.35–2.55 Å
O ×1 at 0.2776 0.0875 0.0383; neighbours 1 C at 1.30 Å, 1 Fe at 2.09 Å, 3 Na at 2.32–3.05 Å
O ×1 at 0.8125 0.3901 0.6745; neighbours 1 C at 1.25 Å, 4 Na at 2.23–2.89 Å
O ×1 at 0.8224 0.8775 0.1853; neighbours 1 C at 1.25 Å, 4 Na at 2.21–2.94 Å
Volume 144.7 Å³ per formula unit, formation energy -25.49 eV per formula unit